## Relaxed crystal structures (calculated, ±1.2 kcal/mol per atom)

### Li4Co2MnO7
Space group Cm (No. 8), 56 atoms in the conventional cell
Cell: a = 20.974 Å, b = 2.843 Å, c = 7.993 Å, β = 101.80 °
Li ×2 at 0.0879 0.5000 0.7783
Li ×2 at 0.2082 0.5000 0.3710
Li ×2 at 0.3476 0.5000 0.9264
Li ×2 at 0.0042 0.0000 0.5038
Li ×2 at 0.1531 0.0000 0.0796
Li ×2 at 0.2739 0.0000 0.6363
Li ×2 at 0.4276 0.0000 0.2157
Li ×2 at 0.1514 0.0000 0.5823
Mn ×2 at 0.4993 0.5000 0.9982
Mn ×2 at 0.4250 0.0000 0.7060
Co ×2 at 0.2865 0.0000 0.1442
Co ×2 at 0.0771 0.5000 0.3177
Co ×2 at 0.2156 0.5000 0.8560
Co ×2 at 0.3551 0.5000 0.4257
O ×2 at 0.0583 0.5000 0.0152
O ×2 at 0.2155 0.5000 0.6231
O ×2 at 0.3508 0.5000 0.1872
O ×2 at 0.4874 0.5000 0.7456
O ×2 at 0.1394 0.0000 0.3084
O ×2 at 0.2809 0.0000 0.9029
O ×2 at 0.4198 0.0000 0.4694
O ×2 at 0.0665 0.5000 0.5305
O ×2 at 0.2250 0.5000 0.1053
O ×2 at 0.3628 0.5000 0.6738
O ×2 at 0.4997 0.5000 0.2244
O ×2 at 0.1537 0.0000 0.8347
O ×2 at 0.2943 0.0000 0.3869
O ×2 at 0.4326 0.0000 0.9512
Volume 116.6 Å³ per formula unit, formation energy -598 kcal/mol

---

### GdLuCd2
Space group Fm-3m (No. 225), 16 atoms in the conventional cell
Cell: a = 7.370 Å
Gd ×4 at 0.0000 0.0000 0.0000
Lu ×4 at 0.5000 0.5000 0.5000
Cd ×8 at 0.7500 0.7500 0.7500
Volume 100.1 Å³ per formula unit, formation energy -31 kcal/mol

---

### Li5CoMn2O8
Space group C2/m (No. 12), 32 atoms in the conventional cell
Cell: a = 9.541 Å, b = 2.819 Å, c = 9.818 Å, β = 100.61 °
Li ×2 at 0.0000 0.5000 0.0000
Li ×4 at 0.7568 0.0000 0.8884
Li ×4 at 0.7474 0.0000 0.3771
Mn ×4 at 0.5057 0.5000 0.7570
Co ×2 at 0.5000 0.0000 0.5000
O ×4 at 0.6210 0.5000 0.9206
O ×4 at 0.6095 0.0000 0.1978
O ×4 at 0.6086 0.5000 0.4377
O ×4 at 0.6110 0.0000 0.6827
Volume 129.8 Å³ per formula unit, formation energy -761 kcal/mol

---

### LiLu2Tc
Space group Fm-3m (No. 225), 16 atoms in the conventional cell
Cell: a = 6.822 Å
Li ×4 at 0.0000 0.0000 0.0000
Lu ×8 at 0.2500 0.2500 0.7500
Tc ×4 at 0.0000 0.5000 0.0000
Volume 79.4 Å³ per formula unit, formation energy -2 kcal/mol